Crystal structures (computed, from a machine-learned potential, ±0.05 eV/atom)

### PdN4Cl2O
Space group P1 (No. 1), 16 atoms in the conventional cell
Cell: a = 4.860 Å, b = 8.076 Å, c = 8.791 Å, α = 83.68 °, β = 86.31 °, γ = 86.88 °
Pd ×1 at 0.8432 0.5194 0.5871; neighbours 2 N at 2.06 Å, 2 Cl at 2.43 Å
Pd ×1 at 0.3061 0.0912 0.0805; neighbours 1 O at 1.86 Å, 2 N at 2.11–2.15 Å, 1 Cl at 2.26 Å
N ×1 at 0.8011 0.6465 0.7807; neighbours 1 N at 1.10 Å, 1 Pd at 2.08 Å
N ×1 at 0.8807 0.3997 0.3908; neighbours 1 N at 1.10 Å, 1 Pd at 2.06 Å
N ×1 at 0.1882 0.8405 0.1527; neighbours 1 N at 1.10 Å, 1 Pd at 2.15 Å
N ×1 at 0.0013 0.1329 0.9181; neighbours 1 N at 1.10 Å, 1 Pd at 2.11 Å
N ×1 at 0.1241 0.7195 0.2088; neighbours 1 N at 1.10 Å
N ×1 at 0.8670 0.1533 0.8215; neighbours 1 N at 1.10 Å
N ×1 at 0.9123 0.3368 0.2861; neighbours 1 N at 1.10 Å
N ×1 at 0.7688 0.7205 0.8784; neighbours 1 N at 1.10 Å
Cl ×1 at 0.3444 0.5199 0.5773; neighbours 2 Pd at 2.43 Å
Cl ×1 at 0.4319 0.3588 0.0445; neighbours 1 O at 1.58 Å, 1 Pd at 2.26 Å
Cl ×1 at 0.3699 0.1427 0.5533; neighbours 1 Cl at 2.01 Å
Cl ×1 at 0.3510 0.8942 0.5551; neighbours 1 Cl at 2.01 Å
O ×1 at 0.6242 0.0499 0.1883; neighbours 1 Pd at 1.86 Å
O ×1 at 0.1858 0.4739 0.9768; neighbours 1 Cl at 1.58 Å
Volume 170.9 Å³ per formula unit, formation energy 0.143 eV/atom

### Cr7FeO12
Space group P1 (No. 1), 80 atoms in the conventional cell
Cell: a = 9.109 Å, b = 9.436 Å, c = 10.365 Å, α = 94.23 °, β = 96.70 °, γ = 91.37 °
Cr: neighbours 4 to 6 O at 1.65–2.48 Å, 0 to 2 Cr at 2.56–2.60 Å, 0 to 1 Fe at 2.55 Å
Fe: neighbours 4 to 6 O at 1.83–2.24 Å, 0 to 1 Cr at 2.55 Å
O: neighbours 1 to 5 Cr at 1.65–2.48 Å, 0 to 2 Fe at 1.83–2.24 Å
Volume 220.5 Å³ per formula unit, formation energy −1.834 eV/atom

### KPtNBr3O
Space group P1 (No. 1), 84 atoms in the conventional cell
Cell: a = 8.151 Å, b = 14.569 Å, c = 18.428 Å, α = 87.48 °, β = 87.00 °, γ = 87.31 °
K: neighbours 0 to 3 O at 2.60–2.90 Å, 0 to 3 N at 2.86–3.59 Å, 4 to 7 Br at 3.14–4.22 Å
Pt: neighbours 1 N at 1.71–1.89 Å, 2 to 4 Br at 2.42–3.15 Å, 0 to 1 O at 1.80–1.92 Å
Br: neighbours 0 to 2 Pt at 2.42–3.15 Å, 0 to 4 K at 3.14–4.22 Å, 0 to 2 O at 1.68–2.03 Å, 0 to 1 Br at 2.57 Å, 0 to 1 N at 1.92–1.94 Å
N: neighbours 1 Pt at 1.71–1.89 Å, 0 to 1 Br at 1.92–1.94 Å, 0 to 1 K at 2.86–3.59 Å
O: neighbours 0 to 2 Br at 1.68–2.03 Å, 0 to 2 K at 2.60–2.90 Å, 0 to 1 Pt at 1.80–1.92 Å
Volume 181.7 Å³ per formula unit, formation energy −0.072 eV/atom

### Li2ZnSb
Space group I-4m2 (No. 119), 8 atoms in the conventional cell
Cell: a = 4.200 Å, c = 8.067 Å
Li ×2 at 0.5000 0.5000 0.5000; neighbours 4 Sb at 2.91 Å, 4 Li at 2.91 Å, 4 Zn at 2.97 Å
Li ×2 at 0.5000 0.0000 0.2500; neighbours 4 Zn at 2.91 Å, 4 Li at 2.91 Å, 4 Sb at 2.97 Å
Zn ×2 at 0.0000 0.0000 0.5000; neighbours 8 Li at 2.91–2.97 Å, 4 Sb at 2.91 Å
Sb ×2 at 0.0000 0.5000 0.2500; neighbours 4 Zn at 2.91 Å, 8 Li at 2.91–2.97 Å
Volume 71.2 Å³ per formula unit, formation energy −0.349 eV/atom
Same arrangement of atoms: Li2GaSi, NiAu2Zn, RuOs2Sn, Li2CuAu

---

Crystal structures (±5 kJ/mol per atom)

CsAg2CuC4N4
Space group P2/c (No. 13), 24 atoms in the conventional cell
Cell: a = 7.767 Å, b = 7.483 Å, c = 8.220 Å, β = 103.68 °
Cs ×2 at 0.0000 0.7567 0.2500; neighbours 8 N at 3.24–3.40 Å
Cu ×2 at 0.0000 0.7397 0.7500; neighbours 4 N at 2.00 Å
Ag ×2 at 0.5000 0.0000 0.0000; neighbours 2 C at 2.06 Å
Ag ×2 at 0.5000 0.5578 0.2500; neighbours 2 C at 2.06 Å
C ×4 at 0.7100 0.9210 0.9040; neighbours 1 N at 1.17 Å, 1 Ag at 2.06 Å
C ×4 at 0.7088 0.5789 0.4567; neighbours 1 N at 1.17 Å, 1 Ag at 2.06 Å
N ×4 at 0.8294 0.8734 0.8520; neighbours 1 C at 1.17 Å, 1 Cu at 2.00 Å, 2 Cs at 3.26–3.34 Å
N ×4 at 0.8282 0.6081 0.5693; neighbours 1 C at 1.17 Å, 1 Cu at 2.00 Å, 2 Cs at 3.24–3.40 Å
Volume 232.1 Å³ per formula unit, formation energy 173 kJ/mol

Ca5Au4
Space group P2_1/c (No. 14), 18 atoms in the conventional cell
Cell: a = 8.013 Å, b = 8.012 Å, c = 7.677 Å, β = 109.14 °
Ca ×4 at 0.1909 0.6770 0.5670; neighbours 7 Au at 3.13–3.49 Å, 11 Ca at 3.71–4.28 Å
Ca ×4 at 0.7565 0.6720 0.7521; neighbours 6 Au at 2.95–3.06 Å, 10 Ca at 3.50–4.28 Å
Ca ×2 at 0.5000 0.0000 0.5000; neighbours 6 Au at 3.07–3.17 Å, 8 Ca at 3.50–3.73 Å
Au ×4 at 0.5142 0.1306 0.1291; neighbours 1 Au at 2.84 Å, 8 Ca at 3.04–3.49 Å
Au ×4 at 0.0819 0.0314 0.3583; neighbours 1 Au at 2.93 Å, 8 Ca at 2.95–3.48 Å
Volume 232.8 Å³ per formula unit, formation energy -560 kJ/mol

Ni4P2O9
Space group P-1 (No. 2), 30 atoms in the conventional cell
Cell: a = 5.949 Å, b = 7.511 Å, c = 8.273 Å, α = 99.78 °, β = 110.09 °, γ = 104.63 °
Ni ×2 at 0.0523 0.8449 0.7161; neighbours 5 O at 1.99–2.07 Å
Ni ×2 at 0.5768 0.8549 0.7241; neighbours 5 O at 1.98–2.00 Å
Ni ×2 at 0.5757 0.6191 0.4000; neighbours 5 O at 1.99–2.08 Å
Ni ×2 at 0.8534 0.6093 0.9162; neighbours 6 O at 2.00–2.15 Å
P ×2 at 0.4730 0.7852 0.0641; neighbours 4 O at 1.53–1.55 Å
P ×2 at 0.1090 0.7715 0.3412; neighbours 4 O at 1.53–1.54 Å
O ×2 at 0.1279 0.9631 0.2937; neighbours 1 P at 1.54 Å, 2 Ni at 2.00 Å
O ×2 at 0.6048 0.9702 0.2232; neighbours 1 P at 1.55 Å, 2 Ni at 1.98 Å
O ×2 at 0.2056 0.7832 0.9486; neighbours 1 P at 1.54 Å, 2 Ni at 2.01–2.07 Å
O ×2 at 0.3743 0.7758 0.4595; neighbours 1 P at 1.53 Å, 2 Ni at 2.00 Å
O ×2 at 0.9988 0.6049 0.1713; neighbours 1 P at 1.53 Å, 2 Ni at 2.00–2.15 Å
O ×2 at 0.6337 0.7829 0.9535; neighbours 1 P at 1.53 Å, 2 Ni at 2.00–2.12 Å
O ×2 at 0.4573 0.6148 0.1429; neighbours 1 P at 1.53 Å, 2 Ni at 1.99 Å
O ×2 at 0.9441 0.7449 0.4503; neighbours 1 P at 1.54 Å, 2 Ni at 2.01 Å
O ×2 at 0.7085 0.6426 0.6663; neighbours 5 Ni at 2.00–2.08 Å
Volume 161.1 Å³ per formula unit, formation energy -2734 kJ/mol

Lu2PdSi3
Space group Pmm2 (No. 25), 6 atoms in the conventional cell
Cell: a = 3.808 Å, b = 4.123 Å, c = 6.913 Å
Lu ×1 at 0.0000 0.0000 0.9954; neighbours 8 Si at 2.97–3.02 Å, 4 Pd at 3.05 Å, 8 Lu at 3.81–4.12 Å
Lu ×1 at 0.0000 0.5000 0.5058; neighbours 10 Si at 2.96–3.05 Å, 2 Pd at 3.01 Å, 8 Lu at 3.81–4.12 Å
Si ×1 at 0.5000 0.0000 0.6657; neighbours 3 Si at 2.31–2.36 Å, 6 Lu at 2.97–3.02 Å
Si ×1 at 0.5000 0.0000 0.3317; neighbours 1 Si at 2.31 Å, 2 Pd at 2.35 Å, 6 Lu at 3.01–3.05 Å
Si ×1 at 0.5000 0.5000 0.8327; neighbours 1 Pd at 2.32 Å, 2 Si at 2.36 Å, 6 Lu at 2.96–3.02 Å
Pd ×1 at 0.5000 0.5000 0.1687; neighbours 3 Si at 2.32–2.35 Å, 6 Lu at 3.01–3.05 Å
Volume 108.5 Å³ per formula unit, formation energy -470 kJ/mol

Ca2YFe3Sn2O12
Space group P1 (No. 1), 80 atoms in the conventional cell
Cell: a = 10.871 Å, b = 10.899 Å, c = 10.902 Å, α = 109.55 °, β = 109.46 °, γ = 109.29 °
Ca: neighbours 8 O at 2.35–2.62 Å
Y: neighbours 8 O at 2.31–2.52 Å
Fe: neighbours 4 to 6 O at 1.85–2.04 Å
Sn: neighbours 4 to 6 O at 1.92–2.08 Å
O: neighbours 0 to 2 Fe at 1.85–2.04 Å, 0 to 2 Sn at 1.92–2.08 Å, 0 to 2 Ca at 2.35–2.62 Å, 0 to 2 Y at 2.31–2.52 Å
Volume 248.9 Å³ per formula unit, formation energy -4754 kJ/mol

MgNd2Al
Space group Fm-3m (No. 225), 16 atoms in the conventional cell
Cell: a = 7.491 Å
Nd ×8 at 0.2500 0.2500 0.7500; neighbours 4 Al at 3.24 Å, 4 Mg at 3.24 Å, 6 Nd at 3.75 Å
Mg ×4 at 0.0000 0.0000 0.0000; neighbours 8 Nd at 3.24 Å
Al ×4 at 0.5000 0.5000 0.5000; neighbours 8 Nd at 3.24 Å
Volume 105.1 Å³ per formula unit, formation energy -117 kJ/mol